# RbMg6BO7 polymorphs (calculated, ±7 meV/atom)

1) Cm, 204.6 Å³ per formula unit, relative energy 0 meV/atom
   Rb: 5 O at 2.61–3.74 Å
   Mg: 3 to 6 O at 1.92–2.28 Å
   B: 3 O at 1.32–1.57 Å
   O: 1 to 6 Mg at 1.92–2.28 Å, 0 to 2 Rb at 2.61–3.74 Å, 0 to 1 B at 1.32–1.57 Å

2) P1, 195.2 Å³ per formula unit, relative energy 20 meV/atom
   Rb: 7 O at 2.64–3.75 Å
   Mg: 3 to 5 O at 1.95–2.25 Å
   B: 2 O at 1.40 Å
   O: 0 to 1 B at 1.40 Å, 3 to 5 Mg at 1.95–2.25 Å, 0 to 2 Rb at 2.64–3.75 Å

3) Cm, 198.1 Å³ per formula unit, relative energy 0 meV/atom
   Rb: 5 O at 2.63–3.38 Å
   Mg: 3 to 6 O at 1.97–2.26 Å
   B: 3 O at 1.31–1.59 Å
   O: 1 to 6 Mg at 1.97–2.26 Å, 0 to 2 Rb at 2.63–3.38 Å, 0 to 1 B at 1.31–1.59 Å

4) Cm, 193.3 Å³ per formula unit, relative energy 114 meV/atom
   Rb: 6 O at 2.47–2.71 Å
   Mg: 3 to 4 O at 1.96–2.04 Å
   B: 4 O at 1.43–1.60 Å
   O: 0 to 1 B at 1.43–1.60 Å, 2 to 4 Mg at 1.96–2.04 Å, 0 to 2 Rb at 2.47–2.71 Å


# RbMg6Bi polymorphs (±1.2 kcal/mol)

1) Pm, 269.0 Å³ per formula unit, relative energy 1.1 kcal/mol
   Rb: 2 Bi at 3.75 Å, 8 Mg at 3.94–4.09 Å, 2 Rb at 5.10 Å
   Mg: 8 Mg at 3.05–3.27 Å, 1 Bi at 3.08 Å, 1 Rb at 4.03 Å
   Mg: 8 Mg at 3.05–3.28 Å, 1 Bi at 3.08 Å, 1 Rb at 4.09 Å
   Mg: 6 Mg at 2.96–3.27 Å, 2 Bi at 3.07 Å, 2 Rb at 4.02 Å
   Mg: 6 Mg at 2.96–3.28 Å, 2 Bi at 3.07 Å, 2 Rb at 4.02 Å
   Mg: 8 Mg at 3.08–3.24 Å, 2 Rb at 3.94 Å
   Mg: 8 Mg at 3.05–3.14 Å
   Bi: 6 Mg at 3.07 Å, 2 Rb at 3.75 Å
2) Pm, 236.2 Å³ per formula unit, relative energy 0.0 kcal/mol
   Rb: 2 Bi at 3.69 Å, 14 Mg at 3.69–4.24 Å, 2 Rb at 4.86 Å
   Mg: 2 Bi at 3.03 Å, 6 Mg at 3.04–3.49 Å, 2 Rb at 3.96 Å
   Mg: 6 Mg at 3.00–3.35 Å, 2 Bi at 3.46 Å, 2 Rb at 3.71–3.79 Å
   Mg: 8 Mg at 3.04–3.49 Å, 2 Rb at 3.72–3.85 Å
   Mg: 1 Bi at 3.14 Å, 8 Mg at 3.16–3.50 Å, 2 Rb at 4.16 Å
   Mg: 1 Bi at 2.96 Å, 6 Mg at 3.00–3.16 Å, 2 Rb at 3.69 Å
   Mg: 1 Bi at 3.01 Å, 6 Mg at 3.05–3.50 Å, 4 Rb at 3.93–4.24 Å
   Bi: 7 Mg at 2.96–3.46 Å, 2 Rb at 3.69 Å


# RbMg6CO8 polymorphs (±7 meV/atom)

A) P1, 193.8 Å³ per formula unit, energy above the lowest 0 meV/atom; a = 4.089 Å, b = 4.090 Å, c = 11.586 Å, α = 90.1 °, β = 90.6 °, γ = 90.1 °
   Rb: 6 O at 2.71–3.68 Å
   Mg: 5 to 6 O at 2.01–2.42 Å
   C: 2 O at 1.23 Å
   O: 1 to 6 Mg at 2.01–2.42 Å, 0 to 2 Rb at 2.71–3.68 Å, 0 to 1 C at 1.23 Å

B) Pm, 195.9 Å³ per formula unit, energy above the lowest 182 meV/atom; a = 5.200 Å, b = 6.586 Å, c = 5.771 Å, β = 97.5 °
   Rb: 8 O at 2.56–3.25 Å
   Mg: 4 O at 1.88–2.16 Å
   C: 3 O at 1.35–1.46 Å
   O: 0 to 1 C at 1.35–1.46 Å, 2 to 4 Mg at 1.88–2.16 Å, 0 to 2 Rb at 2.56–3.25 Å